# Mixtures of solids and their lowest-energy products at 0 K (computed, machine-learned potential)

MnF2 + Hg: no products of lower energy found

CdO + Sc2O3: no products of lower energy found

AcBr3 + CeBr3: no products of lower energy found